Relaxed crystal structures (calculated, from a machine-learned potential, ±1.2 kcal/mol per atom)

MgCuBi2O7
Space group P-1 (No. 2), 66 atoms in the conventional cell
Cell: a = 7.837 Å, b = 9.861 Å, c = 11.518 Å, α = 100.04 °, β = 90.43 °, γ = 90.07 °
Mg ×2 at 0.5563 0.8579 0.4071; neighbours 6 O at 2.02–2.27 Å
Mg ×2 at 0.0725 0.5046 0.2515; neighbours 6 O at 1.94–2.27 Å
Mg ×2 at 0.5598 0.1415 0.0907; neighbours 6 O at 2.01–2.22 Å
Cu ×2 at 0.0560 0.2113 0.5765; neighbours 5 O at 1.89–2.35 Å
Cu ×2 at 0.5626 0.5292 0.7415; neighbours 4 O at 1.83–2.23 Å
Cu ×2 at 0.0548 0.7842 0.9236; neighbours 5 O at 1.89–2.32 Å
Bi ×2 at 0.7921 0.8152 0.6930; neighbours 6 O at 1.99–2.43 Å
Bi ×2 at 0.2873 0.8273 0.6446; neighbours 5 O at 1.97–2.27 Å
Bi ×2 at 0.7151 0.8270 0.1442; neighbours 5 O at 1.97–2.28 Å
Bi ×2 at 0.2145 0.8071 0.1935; neighbours 6 O at 1.99–2.32 Å
Bi ×2 at 0.7135 0.4516 0.0328; neighbours 6 O at 1.93–2.83 Å
Bi ×2 at 0.2905 0.4472 0.5380; neighbours 6 O at 1.92–2.86 Å
O ×2 at 0.2643 0.7858 0.0166; neighbours 1 Cu at 1.95 Å, 2 Bi at 2.05–2.32 Å, 1 Mg at 2.07 Å
O ×2 at 0.2160 0.1316 0.6848; neighbours 1 Bi at 2.01 Å, 1 Cu at 2.02 Å, 1 Mg at 2.09 Å
O ×2 at 0.1112 0.9959 0.2505; neighbours 2 Bi at 2.01–2.03 Å
O ×2 at 0.0655 0.5459 0.8911; neighbours 1 Bi at 1.93 Å, 1 Mg at 1.95 Å, 1 Cu at 2.32 Å
O ×2 at 0.6232 0.0696 0.4733; neighbours 1 Bi at 1.97 Å, 2 Mg at 2.02–2.16 Å
O ×2 at 0.1275 0.7214 0.3252; neighbours 1 Cu at 1.89 Å, 1 Bi at 1.99 Å, 1 Mg at 2.20 Å
O ×2 at 0.6041 0.6409 0.0710; neighbours 3 Bi at 2.03–2.83 Å
O ×2 at 0.9314 0.5467 0.3911; neighbours 1 Bi at 1.92 Å, 1 Mg at 1.94 Å, 1 Cu at 2.35 Å
O ×2 at 0.2654 0.5736 0.1452; neighbours 2 Bi at 2.03–2.31 Å, 1 Mg at 2.14 Å, 1 Cu at 2.23 Å
O ×2 at 0.6247 0.9308 0.0263; neighbours 1 Bi at 1.97 Å, 2 Mg at 2.01–2.14 Å
O ×2 at 0.2587 0.4309 0.3603; neighbours 1 Cu at 1.92 Å, 2 Bi at 2.04–2.43 Å, 1 Mg at 2.13 Å
O ×2 at 0.5682 0.3686 0.1442; neighbours 1 Cu at 1.83 Å, 1 Bi at 2.00 Å, 1 Mg at 2.22 Å
O ×2 at 0.0389 0.2172 0.9137; neighbours 1 Cu at 2.02 Å, 2 Bi at 2.07–2.32 Å
O ×2 at 0.8706 0.7199 0.8221; neighbours 1 Cu at 1.89 Å, 1 Bi at 1.99 Å, 1 Mg at 2.27 Å
O ×2 at 0.6028 0.3608 0.4221; neighbours 3 Bi at 2.04–2.86 Å
O ×2 at 0.7324 0.7853 0.5157; neighbours 1 Cu at 1.98 Å, 2 Bi at 2.06–2.27 Å, 1 Mg at 2.07 Å
O ×2 at 0.5374 0.1460 0.7581; neighbours 1 Mg at 2.03 Å, 2 Bi at 2.05–2.28 Å
O ×2 at 0.9619 0.2125 0.4143; neighbours 1 Cu at 2.01 Å, 2 Bi at 2.08–2.29 Å
O ×2 at 0.4492 0.3740 0.6492; neighbours 1 Cu at 1.92 Å, 1 Bi at 2.00 Å, 1 Mg at 2.27 Å
O ×2 at 0.4590 0.1550 0.2570; neighbours 1 Mg at 2.06 Å, 2 Bi at 2.06–2.27 Å
O ×2 at 0.7854 0.1299 0.1862; neighbours 1 Bi at 2.01 Å, 1 Cu at 2.07 Å, 1 Mg at 2.09 Å
Volume 146.1 Å³ per formula unit, formation energy -275 kcal/mol

---

MgCeSe3
Space group C2/m (No. 12), 20 atoms in the conventional cell
Cell: a = 8.051 Å, b = 11.203 Å, c = 7.090 Å, β = 121.12 °
Ce ×4 at 0.2940 0.5000 0.2574; neighbours 6 Se at 2.76–3.20 Å
Mg ×4 at 0.0000 0.3254 0.5000; neighbours 6 Se at 2.64–2.91 Å
Se ×8 at 0.0835 0.1528 0.3090; neighbours 2 Mg at 2.64–2.91 Å, 2 Ce at 2.76–3.20 Å
Se ×4 at 0.0763 0.5000 0.7930; neighbours 2 Mg at 2.68 Å, 2 Ce at 2.81 Å
Volume 136.9 Å³ per formula unit, formation energy -155 kcal/mol

---

Zr2OsRh
Space group Fm-3m (No. 225), 16 atoms in the conventional cell
Cell: a = 6.519 Å
Zr ×8 at 0.2500 0.2500 0.2500; neighbours 4 Rh at 2.82 Å, 4 Os at 2.82 Å, 6 Zr at 3.26 Å
Os ×4 at 0.5000 0.0000 0.0000; neighbours 8 Zr at 2.82 Å, 6 Rh at 3.26 Å
Rh ×4 at 0.5000 0.0000 0.5000; neighbours 8 Zr at 2.82 Å, 6 Os at 3.26 Å
Volume 69.3 Å³ per formula unit, formation energy -62 kcal/mol
Same arrangement of atoms: MnRu2Sn, WMn2Sn, Sc2OsAu, Y2OsCu